# Mixtures of solids and their lowest-energy products at 0 K (calculated, machine-learned potential)

AsBr3 + PbBr2: no products of lower energy found

CrN + ErN: no products of lower energy found

P3N5 + 6 Pm → 5 PmN + PmP3
Formation energies (kJ/mol): P3N5 -245.1; Pm 0.0; PmN -318.7; PmP3 -332.5.
ΔE = 5×(-318.7) + 1×(-332.5) − 1×(-245.1) − 6×(0.0) ≈ -1681 ± 110 kJ/mol

Ce2Te3 + 6 Rb → 2 Ce + 3 Rb2Te
Formation energies (kJ/mol): Ce2Te3 -851.8; Rb 0.0; Ce 0.0; Rb2Te -339.5.
ΔE = 2×(0.0) + 3×(-339.5) − 1×(-851.8) − 6×(0.0) ≈ -167 ± 40 kJ/mol

PbTe + MnTe: no products of lower energy found

AcI3 + Cd: no products of lower energy found